## Crystal structures (calculated, ±0.05 eV per atom)

Tb5BSi2O13
Space group Pm (No. 6), 42 atoms in the conventional cell
Cell: a = 9.183 Å, b = 6.787 Å, c = 9.191 Å, β = 119.63 °
Tb ×2; neighbours 9 O at 2.28–2.84 Å
Tb ×2; neighbours 9 O at 2.31–2.81 Å
Tb ×1; neighbours 9 O at 2.21–3.23 Å
Tb ×1; neighbours 7 O at 2.17–2.95 Å
Tb ×1; neighbours 7 O at 2.21–2.86 Å
Tb ×1; neighbours 7 O at 2.21–2.58 Å
Tb ×1; neighbours 7 O at 2.20–2.65 Å
Tb ×1; neighbours 7 O at 2.20–2.55 Å
Si ×1; neighbours 4 O at 1.61 Å
Si ×1; neighbours 4 O at 1.61 Å
Si ×1; neighbours 4 O at 1.60–1.62 Å
Si ×1; neighbours 4 O at 1.61 Å
B ×1; neighbours 4 O at 1.48–1.50 Å
B ×1; neighbours 4 O at 1.46–1.52 Å
O ×2; neighbours 1 Si at 1.62 Å, 3 Tb at 2.27–2.81 Å
O ×2; neighbours 1 B at 1.50 Å, 4 Tb at 2.32–3.23 Å
O ×2; neighbours 1 B at 1.52 Å, 3 Tb at 2.34–2.54 Å
O ×2; neighbours 1 Si at 1.63 Å, 3 Tb at 2.32–2.73 Å
O ×2; neighbours 1 Si at 1.61 Å, 3 Tb at 2.31–2.84 Å
O ×2; neighbours 1 Si at 1.62 Å, 3 Tb at 2.27–2.61 Å
O ×1; neighbours 1 B at 1.48 Å, 3 Tb at 2.32–2.56 Å
O ×1; neighbours 1 B at 1.46 Å, 3 Tb at 2.28–2.95 Å
O ×1; neighbours 1 Si at 1.61 Å, 3 Tb at 2.31–2.86 Å
O ×1; neighbours 1 Si at 1.61 Å, 3 Tb at 2.32–2.58 Å
O ×1; neighbours 1 Si at 1.60 Å, 3 Tb at 2.37–2.65 Å
O ×1; neighbours 1 Si at 1.61 Å, 3 Tb at 2.39–2.55 Å
O ×1; neighbours 1 B at 1.48 Å, 3 Tb at 2.30 Å
O ×1; neighbours 1 B at 1.49 Å, 3 Tb at 2.33–2.38 Å
O ×1; neighbours 1 Si at 1.62 Å, 3 Tb at 2.34–2.38 Å
O ×1; neighbours 1 Si at 1.62 Å, 3 Tb at 2.35–2.39 Å
O ×1; neighbours 1 Si at 1.62 Å, 3 Tb at 2.32–2.37 Å
O ×1; neighbours 1 Si at 1.62 Å, 3 Tb at 2.37–2.47 Å
O ×1; neighbours 3 Tb at 2.17–2.21 Å
O ×1; neighbours 3 Tb at 2.20 Å
Volume 249.0 Å³ per formula unit, formation energy -76.44 eV per formula unit

---

Na3Nb7P4O29
Space group C2 (No. 5), 172 atoms in the conventional cell
Cell: a = 32.807 Å, b = 5.304 Å, c = 13.150 Å, β = 97.90 °
Na ×4; neighbours 8 O at 2.32–2.91 Å
Na ×4; neighbours 7 O at 2.32–2.79 Å
Na ×4; neighbours 9 O at 2.41–2.81 Å
Nb ×4; neighbours 6 O at 1.79–2.22 Å
Nb ×4; neighbours 6 O at 1.79–2.18 Å
Nb ×4; neighbours 6 O at 1.83–2.13 Å
Nb ×4; neighbours 6 O at 1.82–2.17 Å
Nb ×4; neighbours 6 O at 1.83–2.21 Å
Nb ×4; neighbours 6 O at 1.80–2.16 Å
Nb ×4; neighbours 6 O at 1.83–2.08 Å
P ×4; neighbours 4 O at 1.52–1.55 Å
P ×4; neighbours 4 O at 1.52–1.55 Å
P ×4; neighbours 4 O at 1.52–1.54 Å
P ×4; neighbours 4 O at 1.52–1.54 Å
O ×4; neighbours 1 P at 1.55 Å, 1 Nb at 1.98 Å, 1 Na at 2.91 Å
O ×4; neighbours 1 P at 1.55 Å, 1 Nb at 2.03 Å, 2 Na at 2.61–2.81 Å
O ×4; neighbours 2 Nb at 1.79–2.13 Å, 1 Na at 2.44 Å
O ×4; neighbours 2 Nb at 1.79–2.17 Å, 1 Na at 2.45 Å
O ×4; neighbours 1 P at 1.53 Å, 1 Nb at 2.12 Å, 2 Na at 2.44–2.70 Å
O ×4; neighbours 1 P at 1.52 Å, 1 Nb at 2.10 Å, 1 Na at 2.42 Å
O ×4; neighbours 1 P at 1.53 Å, 1 Nb at 2.10 Å, 1 Na at 2.42 Å
O ×4; neighbours 1 P at 1.52 Å, 1 Nb at 2.11 Å, 1 Na at 2.47 Å
O ×4; neighbours 2 Nb at 1.87–1.91 Å
O ×4; neighbours 2 Nb at 1.88–1.90 Å
O ×4; neighbours 1 P at 1.53 Å, 1 Nb at 2.01 Å, 1 Na at 2.74 Å
O ×4; neighbours 1 P at 1.53 Å, 1 Nb at 2.15 Å, 2 Na at 2.52–2.79 Å
O ×4; neighbours 2 Nb at 1.88–1.95 Å, 1 Na at 2.45 Å
O ×4; neighbours 2 Nb at 1.90–1.94 Å, 1 Na at 2.44 Å
O ×4; neighbours 1 P at 1.52 Å, 1 Nb at 2.21 Å, 1 Na at 2.32 Å
O ×4; neighbours 1 P at 1.53 Å, 1 Nb at 2.16 Å, 1 Na at 2.32 Å
O ×4; neighbours 2 Nb at 1.83–1.95 Å
O ×4; neighbours 2 Nb at 1.80–2.08 Å, 1 Na at 2.53 Å
O ×4; neighbours 2 Nb at 1.83–1.99 Å
O ×4; neighbours 2 Nb at 1.89–1.93 Å, 1 Na at 2.67 Å
O ×4; neighbours 1 P at 1.52 Å, 1 Nb at 2.22 Å, 2 Na at 2.53–2.60 Å
O ×4; neighbours 1 P at 1.52 Å, 1 Nb at 2.18 Å, 1 Na at 2.41 Å
O ×4; neighbours 1 P at 1.53 Å, 1 Nb at 2.12 Å, 1 Na at 2.41 Å
O ×4; neighbours 1 P at 1.53 Å, 1 Nb at 2.04 Å
O ×4; neighbours 2 Nb at 1.83–1.97 Å
O ×4; neighbours 2 Nb at 1.82–2.01 Å
O ×4; neighbours 1 P at 1.54 Å, 1 Nb at 2.02 Å, 1 Na at 2.53 Å
O ×4; neighbours 1 P at 1.54 Å, 1 Nb at 1.95 Å
O ×2; neighbours 2 Nb at 1.90 Å
O ×2; neighbours 2 Nb at 1.89 Å
Volume 566.6 Å³ per formula unit, formation energy -117.44 eV per formula unit

---

Zr6NiSn2
Space group P-62m (No. 189), 9 atoms in the conventional cell
Cell: a = 7.874 Å, c = 3.542 Å
Zr ×3; neighbours 2 Ni at 2.62 Å, 2 Sn at 3.03 Å, 10 Zr at 3.27–3.54 Å
Zr ×3; neighbours 4 Sn at 2.99 Å, 1 Ni at 3.14 Å, 12 Zr at 3.27–4.17 Å
Ni ×1; neighbours 9 Zr at 2.62–3.14 Å
Sn ×2; neighbours 9 Zr at 2.99–3.03 Å
Volume 190.2 Å³ per formula unit, formation energy -4.66 eV per formula unit
Same arrangement of atoms: Zr6CoSn2, Zr6PtSb2, Zr6CoAs2, Zr6NiGa2